Crystal structures (calculated, from a machine-learned potential, ±1.2 kcal/mol per atom)

### K29NaHg48
Space group Pm-3n (No. 223), 156 atoms in the conventional cell
Cell: a = 16.674 Å
K ×6 at 0.5000 0.0000 0.5000
K ×24 at 0.2967 0.8652 0.0000
K ×16 at 0.6878 0.3122 0.6878
K ×6 at 0.0000 0.7500 0.5000
K ×6 at 0.2500 0.0000 0.5000
Na ×2 at 0.0000 0.0000 0.0000
Hg ×24 at 0.0000 0.0912 0.8419
Hg ×48 at 0.4059 0.1701 0.8282
Hg ×24 at 0.5000 0.8189 0.6617
Volume 2318.0 Å³ per formula unit, formation energy -417 kcal/mol

---

### K2NaHg
Space group Amm2 (No. 38), 8 atoms in the conventional cell
Cell: a = 4.720 Å, b = 8.463 Å, c = 8.195 Å
K ×4 at 0.0000 0.7652 0.6233
Na ×2 at 0.5000 0.0000 0.9089
Hg ×2 at 0.5000 0.0000 0.3456
Volume 163.7 Å³ per formula unit, formation energy -4 kcal/mol

---

### K6Na14HgTl18
Space group Pm-3 (No. 200), 39 atoms in the conventional cell
Cell: a = 10.460 Å
K ×6 at 0.6879 0.5000 0.0000
Na ×8 at 0.7813 0.7813 0.7813
Na ×6 at 0.8324 0.0000 0.5000
Tl ×12 at 0.5000 0.6558 0.7557
Tl ×6 at 0.7791 0.0000 0.0000
Hg ×1 at 0.5000 0.5000 0.5000
Volume 1144.5 Å³ per formula unit, formation energy -163 kcal/mol

---

### K4HgP2
Space group R-3m (No. 166), 21 atoms in the conventional cell
Cell: a = 5.601 Å, c = 26.919 Å
K ×6 at 0.0000 0.0000 0.2073
K ×6 at 0.3333 0.6667 0.0563
Hg ×3 at 0.0000 0.0000 0.0000
P ×6 at 0.0000 0.0000 0.0886
Volume 243.8 Å³ per formula unit, formation energy -71 kcal/mol

---

### K2HgP2Se6
Space group P2_1/c (No. 14), 44 atoms in the conventional cell
Cell: a = 12.852 Å, b = 7.192 Å, c = 14.195 Å, β = 110.32 °
K ×4 at 0.9052 0.5427 0.2848
K ×4 at 0.6026 0.9575 0.8746
Hg ×4 at 0.2421 0.6131 0.9733
P ×4 at 0.4622 0.0417 0.4175
P ×4 at 0.0196 0.6120 0.0599
Se ×4 at 0.9011 0.1622 0.9985
Se ×4 at 0.8760 0.0052 0.2979
Se ×4 at 0.4042 0.9813 0.6454
Se ×4 at 0.8587 0.7206 0.0585
Se ×4 at 0.3889 0.1874 0.9006
Se ×4 at 0.3428 0.8158 0.3467
Volume 307.6 Å³ per formula unit, formation energy -160 kcal/mol

---

### K2HgS2
Space group Pbcm (No. 57), 20 atoms in the conventional cell
Cell: a = 10.690 Å, b = 7.997 Å, c = 6.951 Å
K ×4 at 0.8874 0.9524 0.7500
K ×4 at 0.3946 0.2500 0.5000
Hg ×4 at 0.2857 0.8372 0.7500
S ×4 at 0.1640 0.0765 0.7500
S ×4 at 0.6075 0.4146 0.2500
Volume 148.6 Å³ per formula unit, formation energy -115 kcal/mol